## Crystal structure (computed, ±0.03 eV/atom)

### BaEuSn4O12
Space group P1 (No. 1), 18 atoms in the conventional cell
Cell: a = 5.745 Å, b = 5.778 Å, c = 7.761 Å, α = 87.22 °, β = 88.03 °, γ = 89.75 °
Ba ×1 at 0.4955 0.5177 0.0149; neighbours 11 O at 2.55–3.12 Å
Eu ×1 at 0.0009 0.9623 0.4712; neighbours 9 O at 2.33–2.71 Å
Sn ×1 at 0.5068 0.0385 0.7457; neighbours 6 O at 1.95–2.22 Å
Sn ×1 at 0.5051 0.0041 0.2560; neighbours 6 O at 1.98–2.15 Å
Sn ×1 at 0.0177 0.4651 0.7421; neighbours 6 O at 1.95–2.24 Å
Sn ×1 at 0.9755 0.4812 0.2518; neighbours 6 O at 1.97–2.15 Å
O ×1 at 0.3258 0.3236 0.7599; neighbours 2 Sn at 1.95 Å, 1 Ba at 2.55 Å
O ×1 at 0.2208 0.2217 0.2566; neighbours 2 Sn at 2.05 Å, 1 Eu at 2.50 Å, 1 Ba at 2.91 Å
O ×1 at 0.7355 0.7332 0.7198; neighbours 2 Sn at 2.21–2.24 Å, 1 Eu at 2.71 Å, 1 Ba at 2.87 Å
O ×1 at 0.7551 0.7582 0.2837; neighbours 2 Sn at 2.02–2.06 Å, 1 Eu at 2.41 Å, 1 Ba at 3.00 Å
O ×1 at 0.2044 0.8005 0.7573; neighbours 2 Sn at 2.22 Å, 1 Eu at 2.67 Å, 1 Ba at 3.06 Å
O ×1 at 0.2341 0.7498 0.2453; neighbours 2 Sn at 2.15 Å, 1 Eu at 2.53 Å, 1 Ba at 2.70 Å
O ×1 at 0.8222 0.1900 0.6921; neighbours 2 Sn at 2.01–2.04 Å, 1 Eu at 2.41 Å
O ×1 at 0.7445 0.2346 0.3071; neighbours 2 Sn at 1.97 Å, 1 Eu at 2.49 Å, 1 Ba at 3.12 Å
O ×1 at 0.5288 0.9901 0.9986; neighbours 2 Sn at 1.98–2.00 Å, 2 Ba at 2.73–3.06 Å
O ×1 at 0.4099 0.9580 0.5124; neighbours 2 Sn at 1.99–2.05 Å, 1 Eu at 2.38 Å
O ×1 at 0.9606 0.5097 0.9927; neighbours 2 Sn at 1.99–2.01 Å, 2 Ba at 2.67–3.08 Å
O ×1 at 0.0565 0.5616 0.4928; neighbours 2 Sn at 1.99–2.02 Å, 1 Eu at 2.33 Å
Volume 257.1 Å³ per formula unit, formation energy -1.806 eV/atom